Crystal structures of HgCN2Cl2O (computed, ±5 kJ/mol)

a) P-1, 149.8 Å³ per formula unit, energy above the lowest 66.3 kJ/mol
   Hg: 2 to 3 Cl at 2.26–3.10 Å
   C: 1 O at 1.19 Å, 2 N at 1.37 Å
   N: 1 N at 1.32 Å, 1 C at 1.37 Å
   Cl: 1 to 2 Hg at 2.26–3.10 Å
   O: 1 C at 1.19 Å
b) P-1, 142.6 Å³ per formula unit, energy above the lowest 0.0 kJ/mol
   Hg: 3 to 4 Cl at 2.27–3.21 Å
   C: 1 O at 1.16–1.19 Å, 1 to 2 N at 1.23–1.37 Å
   N: 0 to 1 C at 1.23–1.37 Å, 1 to 2 N at 1.25–1.39 Å
   Cl: 1 to 3 Hg at 2.27–3.21 Å
   O: 1 C at 1.16–1.19 Å

Crystal structures of HgClO6

A) C2/c, 111.3 Å³ per formula unit, relative energy 85.5 kJ/mol
   Hg: 5 O at 2.07–2.70 Å, 1 Cl at 3.20 Å
   Cl: 4 O at 1.42–1.52 Å, 1 Hg at 3.20 Å
   O: 1 Cl at 1.42 Å
   O: 1 Cl at 1.42 Å
   O: 1 Cl at 1.43 Å, 1 Hg at 2.67 Å
   O: 1 Cl at 1.52 Å, 1 Hg at 2.11 Å
   O: 1 O at 1.30 Å, 1 Hg at 2.07 Å
   O: 1 O at 1.30 Å, 2 Hg at 2.66–2.70 Å

B) C2/c, 132.1 Å³ per formula unit, relative energy 0.0 kJ/mol
   Hg: 1 O at 2.13 Å, 1 Hg at 2.50 Å, 1 Cl at 3.11 Å
   Cl: 4 O at 1.41–1.51 Å, 1 Hg at 3.11 Å
   O: 1 Cl at 1.51 Å, 1 Hg at 2.13 Å
   O: 1 Cl at 1.44 Å
   O: 1 Cl at 1.41 Å
   O: 1 Cl at 1.44 Å
   O: 1 O at 1.21 Å
   O: 1 O at 1.21 Å

Crystal structures of HgCr2S4 (±7 meV/atom)

a) Pca2_1, 130.0 Å³ per formula unit, relative energy 244 meV/atom
   Cr: 5 to 6 S at 2.28–2.53 Å
   Hg: 4 to 5 S at 2.42–3.05 Å
   S: 2 to 4 Cr at 2.28–2.53 Å, 0 to 2 Hg at 2.42–3.05 Å

b) C2/m, 141.8 Å³ per formula unit, relative energy 84 meV/atom
   Cr: 6 S at 2.36–2.43 Å
   Hg: 6 S at 2.34–3.25 Å
   S: 1 to 2 Hg at 2.34–3.25 Å, 3 Cr at 2.36–2.43 Å

c) Fd-3m, 133.3 Å³ per formula unit, relative energy 0 meV/atom
   Cr: 6 S at 2.41 Å
   Hg: 4 S at 2.48 Å
   S: 3 Cr at 2.41 Å, 1 Hg at 2.48 Å

d) Pnma, 122.1 Å³ per formula unit, relative energy 141 meV/atom
   Cr: 6 S at 2.33–2.48 Å
   Hg: 7 S at 2.65–2.96 Å
   S: 3 Cr at 2.33–2.48 Å, 1 to 2 Hg at 2.65–2.96 Å

Crystal structures of HgCrO4 (±4 kJ/mol)

1) C2/c, 91.6 Å³ per formula unit, energy above the lowest 1.1 kJ/mol
   Cr: 4 O at 1.61–1.71 Å
   Hg: 6 O at 2.09–2.54 Å
   O: 1 Cr at 1.71 Å, 2 Hg at 2.09–2.52 Å
   O: 1 Cr at 1.61 Å, 1 Hg at 2.54 Å
2) P2_1/c, 84.8 Å³ per formula unit, energy above the lowest 0.0 kJ/mol
   Cr: 4 O at 1.61–1.70 Å
   Hg: 7 O at 2.10–2.73 Å
   O: 1 Cr at 1.63 Å, 2 Hg at 2.49–2.73 Å
   O: 1 Cr at 1.61 Å, 1 Hg at 2.47 Å
   O: 1 Cr at 1.70 Å, 2 Hg at 2.10–2.56 Å
   O: 1 Cr at 1.69 Å, 2 Hg at 2.11–2.64 Å

Crystal structures of HgGa3 (±7 meV/atom)

A) I4/mmm, 77.5 Å³ per formula unit, relative energy 0 meV/atom
   Ga: 4 Hg at 2.99 Å, 4 Ga at 2.99 Å
   Ga: 8 Ga at 2.99 Å, 4 Hg at 3.06 Å
   Hg: 12 Ga at 2.99–3.06 Å
B) P6_3/mmc, 78.3 Å³ per formula unit, relative energy 11 meV/atom
   Ga: 6 Ga at 2.97–3.02 Å, 4 Hg at 3.01–3.05 Å
   Hg: 12 Ga at 3.01–3.05 Å

Crystal structures of HgGe3 (±0.6 kcal/mol)

A) P1, 85.8 Å³ per formula unit, energy above the lowest 2.9 kcal/mol; a = 3.833 Å, b = 4.603 Å, c = 5.465 Å, α = 106.4 °, β = 91.4 °, γ = 110.5 °
   Hg (0.868, 0.926, 0.902): 6 Ge at 2.58–3.10 Å
   Ge (0.437, 0.131, 0.589): 4 Ge at 2.64–2.87 Å, 2 Hg at 2.87–2.90 Å
   Ge (0.109, 0.490, 0.417): 5 Ge at 2.58–2.87 Å, 1 Hg at 3.10 Å
   Ge (0.586, 0.454, 0.092): 3 Ge at 2.58–2.67 Å, 3 Hg at 2.58–2.94 Å

B) P1, 79.7 Å³ per formula unit, energy above the lowest 0.0 kcal/mol; a = 3.984 Å, b = 3.998 Å, c = 5.675 Å, α = 110.5 °, β = 104.1 °, γ = 97.5 °
   Hg (0.005, 0.055, 0.563): 6 Ge at 2.73–3.02 Å
   Ge (0.456, 0.465, 0.420): 2 Ge at 2.59–2.83 Å, 3 Hg at 2.73–3.02 Å
   Ge (0.997, 0.550, 0.048): 4 Ge at 2.57–2.70 Å, 2 Hg at 2.78–2.90 Å
   Ge (0.541, 0.930, 0.968): 4 Ge at 2.57–2.83 Å, 1 Hg at 2.96 Å